## Bond lengths by coordination number (computed)

bond: Al–Cl, Al–Cl, Al–Cl
neighbours: 3, 4, 6
average length, median (Å): 2.13, 2.14, 2.31
average length, middle 80% (Å): 2.12–2.22, 2.13–2.14, 2.30–2.33
crystals: 5, 84, 30
example: AlH6C2TeCl3, TbAl3Cl12, Na3AlCl6


## Polymorphs of Ca2AlH10ClO8 (±3 kcal/mol)

1) C2/c, 218.8 Å³ per formula unit, relative energy 0.0 kcal/mol; a = 10.000 Å, b = 5.634 Å, c = 15.746 Å, β = 99.4 °
   Ca: 7 O at 2.33–2.46 Å
   Al: 6 O at 1.90 Å
   H: 1 O at 0.96 Å
   O: 1 to 2 H at 0.96 Å, 1 to 2 Ca at 2.33–2.46 Å, 0 to 1 Al at 1.90 Å
2) Cc, 219.9 Å³ per formula unit, relative energy 0.2 kcal/mol; a = 9.804 Å, b = 5.738 Å, c = 16.066 Å, β = 103.3 °
   Ca: 7 O at 2.33–2.45 Å
   Al: 6 O at 1.90 Å
   H: 1 O at 0.96 Å
   O: 1 to 2 H at 0.96 Å, 0 to 1 Al at 1.90 Å, 1 to 2 Ca at 2.33–2.45 Å
3) C2/c, 276.2 Å³ per formula unit, relative energy 259.8 kcal/mol; a = 17.874 Å, b = 6.299 Å, c = 10.569 Å, β = 111.8 °
   Ca: 7 O at 2.19–2.55 Å
   Al: 4 O at 1.70–1.91 Å
   H: 0 to 1 O at 0.97 Å
   O: 0 to 1 Al at 1.70–1.91 Å, 1 to 2 Ca at 2.19–2.55 Å, 0 to 2 H at 0.97 Å, 0 to 1 O at 1.48 Å


## Crystal structures (±3 kJ/mol per atom)

### KAlCl2O
Space group P2_1 (No. 4), 10 atoms in the conventional cell
Cell: a = 6.339 Å, b = 5.569 Å, c = 6.521 Å, β = 94.84 °
K ×2 at 0.1284 0.5362 0.1993; neighbours 1 O at 2.77 Å, 8 Cl at 3.16–3.96 Å
Al ×2 at 0.4672 0.4740 0.6267; neighbours 2 O at 1.69 Å, 2 Cl at 2.19–2.22 Å
Cl ×2 at 0.3432 0.0487 0.0839; neighbours 1 Al at 2.19 Å, 4 K at 3.16–3.96 Å
Cl ×2 at 0.8666 0.0033 0.2952; neighbours 1 Al at 2.22 Å, 4 K at 3.18–3.48 Å
O ×2 at 0.5168 0.1877 0.5569; neighbours 2 Al at 1.69 Å, 1 K at 2.77 Å
Volume 114.7 Å³ per formula unit, formation energy -1195 kJ/mol

### LiAlCl4
Space group P2_1/c (No. 14), 24 atoms in the conventional cell
Cell: a = 6.924 Å, b = 6.354 Å, c = 12.686 Å, β = 93.17 °
Li ×4 at 0.3490 0.5137 0.1325; neighbours 6 Cl at 2.45–2.72 Å
Al ×4 at 0.7960 0.1784 0.6009; neighbours 4 Cl at 2.12–2.16 Å
Cl ×4 at 0.8077 0.3225 0.4500; neighbours 1 Al at 2.13 Å, 1 Li at 2.45 Å
Cl ×4 at 0.6905 0.8649 0.5683; neighbours 1 Al at 2.15 Å, 2 Li at 2.66–2.72 Å
Cl ×4 at 0.5700 0.3190 0.6878; neighbours 1 Al at 2.16 Å, 2 Li at 2.55–2.68 Å
Cl ×4 at 0.0644 0.1835 0.6899; neighbours 1 Al at 2.12 Å, 1 Li at 2.48 Å
Volume 139.3 Å³ per formula unit, formation energy -1134 kJ/mol

### Na2Li2Al3Si3ClO12
Space group P-4 (No. 81), 46 atoms in the conventional cell
Cell: a = 8.599 Å, c = 8.610 Å
Na ×4 at 0.6596 0.8395 0.4118; neighbours 3 O at 2.29–2.33 Å, 1 Cl at 2.68 Å
Li ×4 at 0.8125 0.6884 0.9380; neighbours 3 O at 1.98–2.04 Å, 1 Cl at 2.57 Å
Al ×4 at 0.4978 0.7501 0.7559; neighbours 4 O at 1.73–1.75 Å
Al ×1 at 0.0000 0.0000 0.0000; neighbours 4 O at 1.75 Å
Al ×1 at 0.0000 0.0000 0.5000; neighbours 4 O at 1.74 Å
Si ×4 at 0.7500 0.0020 0.7555; neighbours 4 O at 1.61–1.63 Å
Si ×1 at 0.5000 0.5000 0.0000; neighbours 4 O at 1.62 Å
Si ×1 at 0.5000 0.5000 0.5000; neighbours 4 O at 1.62 Å
Cl ×2 at 0.5000 0.0000 0.1976; neighbours 2 Li at 2.57 Å, 2 Na at 2.68 Å
O ×4 at 0.3436 0.8554 0.8378; neighbours 1 Si at 1.63 Å, 1 Al at 1.75 Å, 1 Li at 1.98 Å
O ×4 at 0.8546 0.9149 0.8865; neighbours 1 Si at 1.63 Å, 1 Al at 1.75 Å, 1 Li at 2.03 Å
O ×4 at 0.5857 0.6330 0.8969; neighbours 1 Si at 1.62 Å, 1 Al at 1.75 Å, 1 Li at 2.04 Å
O ×4 at 0.1254 0.6358 0.3212; neighbours 1 Si at 1.61 Å, 1 Al at 1.73 Å, 1 Na at 2.33 Å
O ×4 at 0.9248 0.8532 0.3835; neighbours 1 Si at 1.62 Å, 1 Al at 1.74 Å, 1 Na at 2.30 Å
O ×4 at 0.6374 0.5744 0.3952; neighbours 1 Si at 1.62 Å, 1 Al at 1.74 Å, 1 Na at 2.29 Å
Volume 318.4 Å³ per formula unit, formation energy -6832 kJ/mol

### LiAlS3Cl4O6
Space group Pnma (No. 62), 60 atoms in the conventional cell
Cell: a = 9.431 Å, b = 9.979 Å, c = 12.944 Å
Li ×4 at 0.3735 0.7500 0.7449; neighbours 6 O at 2.05–2.14 Å
Al ×4 at 0.7605 0.7500 0.3670; neighbours 4 Cl at 2.13–2.15 Å
S ×8 at 0.8752 0.0389 0.1428; neighbours 2 O at 1.43 Å
S ×4 at 0.3766 0.2500 0.0596; neighbours 2 O at 1.43 Å
Cl ×8 at 0.8789 0.5752 0.4069; neighbours 1 Al at 2.13 Å
Cl ×4 at 0.2148 0.7500 0.2940; neighbours 1 Al at 2.13 Å
Cl ×4 at 0.0661 0.7500 0.0465; neighbours 1 Al at 2.15 Å
O ×4 at 0.7615 0.7500 0.8938; neighbours 1 S at 1.44 Å, 1 Li at 2.08 Å
O ×8 at 0.9898 0.5882 0.8228; neighbours 1 S at 1.44 Å, 1 Li at 2.14 Å
O ×4 at 0.0043 0.7500 0.6282; neighbours 1 S at 1.43 Å, 1 Li at 2.05 Å
O ×8 at 0.2515 0.1052 0.3183; neighbours 1 S at 1.43 Å, 1 Li at 2.09 Å
Volume 304.6 Å³ per formula unit, formation energy -2191 kJ/mol

### Mg16Al12Cl
Space group P1 (No. 1), 29 atoms in the conventional cell
Cell: a = 8.974 Å, b = 8.999 Å, c = 9.203 Å, α = 109.27 °, β = 109.17 °, γ = 108.49 °
Mg ×1 at 0.9887 0.9882 0.9930; neighbours 9 Al at 2.89–3.26 Å, 4 Mg at 3.02–3.22 Å
Mg ×1 at 0.9955 0.9954 0.3254; neighbours 6 Al at 3.01–3.09 Å, 6 Mg at 3.02–3.50 Å
Mg ×1 at 0.6367 0.6363 0.6570; neighbours 4 Al at 3.06–3.22 Å, 5 Mg at 3.07–3.32 Å
Mg ×1 at 0.6917 0.6911 0.2923; neighbours 5 Al at 2.91–3.26 Å, 7 Mg at 3.03–3.11 Å
Mg ×1 at 0.3306 0.6102 0.0047; neighbours 1 Cl at 2.67 Å, 4 Al at 2.86–3.15 Å, 7 Mg at 3.10–3.48 Å
Mg ×1 at 0.4036 0.7175 0.3982; neighbours 5 Al at 2.90–3.22 Å, 7 Mg at 3.07–3.19 Å
Mg ×1 at 0.0019 0.3117 0.5907; neighbours 1 Cl at 2.78 Å, 5 Al at 2.86–3.20 Å, 6 Mg at 3.05–3.36 Å
Mg ×1 at 0.0019 0.3512 0.9988; neighbours 6 Al at 2.92–3.18 Å, 5 Mg at 3.04–3.49 Å
Mg ×1 at 0.2926 0.6853 0.6791; neighbours 5 Al at 2.90–3.12 Å, 7 Mg at 3.08–3.31 Å
Mg ×1 at 0.6075 0.0054 0.3161; neighbours 5 Al at 2.88–3.15 Å, 8 Mg at 3.04–3.48 Å
Mg ×1 at 0.0053 0.6065 0.3151; neighbours 5 Al at 2.89–3.15 Å, 8 Mg at 3.04–3.50 Å
Mg ×1 at 0.6848 0.2927 0.6802; neighbours 5 Al at 2.90–3.14 Å, 7 Mg at 3.09–3.32 Å
Mg ×1 at 0.3530 0.0012 0.9991; neighbours 6 Al at 2.91–3.19 Å, 5 Mg at 3.04–3.48 Å
Mg ×1 at 0.3116 0.0005 0.5899; neighbours 5 Al at 2.86–3.19 Å, 1 Cl at 2.91 Å, 6 Mg at 3.05–3.35 Å
Mg ×1 at 0.7178 0.4029 0.3984; neighbours 5 Al at 2.90–3.22 Å, 7 Mg at 3.07–3.21 Å
Mg ×1 at 0.6087 0.3293 0.0034; neighbours 1 Cl at 2.77 Å, 4 Al at 2.86–3.13 Å, 7 Mg at 3.09–3.49 Å
Al ×1 at 0.3726 0.3720 0.1842; neighbours 3 Al at 2.65–2.73 Å, 7 Mg at 2.91–3.15 Å
Al ×1 at 0.1662 0.1639 0.8398; neighbours 1 Cl at 2.36 Å, 3 Al at 2.65–2.66 Å, 5 Mg at 2.89–3.20 Å
Al ×1 at 0.1832 0.3696 0.3626; neighbours 3 Al at 2.70–2.72 Å, 6 Mg at 2.90–3.13 Å
Al ×1 at 0.6401 0.8287 0.0021; neighbours 3 Al at 2.70–2.78 Å, 7 Mg at 2.86–3.26 Å
Al ×1 at 0.8130 0.0021 0.6295; neighbours 3 Al at 2.66–2.76 Å, 7 Mg at 2.88–3.26 Å
Al ×1 at 0.8214 0.1904 0.1798; neighbours 3 Al at 2.70–2.82 Å, 8 Mg at 2.90–3.20 Å
Al ×1 at 0.6296 0.0107 0.8097; neighbours 3 Al at 2.69–2.82 Å, 8 Mg at 2.86–3.22 Å
Al ×1 at 0.0112 0.6295 0.8102; neighbours 3 Al at 2.70–2.81 Å, 8 Mg at 2.86–3.22 Å
Al ×1 at 0.1902 0.8211 0.1798; neighbours 3 Al at 2.70–2.81 Å, 8 Mg at 2.90–3.19 Å
Al ×1 at 0.0017 0.8117 0.6289; neighbours 3 Al at 2.66–2.76 Å, 7 Mg at 2.89–3.26 Å
Al ×1 at 0.8272 0.6395 0.0020; neighbours 3 Al at 2.70–2.78 Å, 7 Mg at 2.86–3.24 Å
Al ×1 at 0.3692 0.1829 0.3630; neighbours 3 Al at 2.70–2.73 Å, 6 Mg at 2.90–3.13 Å
Cl ×1 at 0.3426 0.3523 0.7671; neighbours 1 Al at 2.36 Å, 4 Mg at 2.67–2.91 Å
Volume 582.4 Å³ per formula unit, formation energy -147 kJ/mol

### MgAl2Cl8
Space group C2/c (No. 15), 44 atoms in the conventional cell
Cell: a = 16.693 Å, b = 7.810 Å, c = 11.543 Å, β = 131.42 °
Mg ×4 at 0.5000 0.5075 0.2500; neighbours 6 Cl at 2.49–2.52 Å
Al ×8 at 0.4117 0.7527 0.4650; neighbours 4 Cl at 2.08–2.17 Å
Cl ×8 at 0.3425 0.9822 0.4521; neighbours 1 Al at 2.08 Å
Cl ×8 at 0.3387 0.5271 0.4713; neighbours 1 Al at 2.17 Å, 1 Mg at 2.49 Å
Cl ×8 at 0.4094 0.7397 0.2757; neighbours 1 Al at 2.16 Å, 1 Mg at 2.50 Å
Cl ×8 at 0.5718 0.7203 0.6849; neighbours 1 Al at 2.16 Å, 1 Mg at 2.52 Å
Volume 282.1 Å³ per formula unit, formation energy -2057 kJ/mol

### AlMo3Se2ClO8
Space group P1 (No. 1), 30 atoms in the conventional cell
Cell: a = 6.279 Å, b = 7.502 Å, c = 8.992 Å, α = 104.72 °, β = 93.97 °, γ = 96.06 °
Al ×1 at 0.7353 0.7264 0.7407; neighbours 6 O at 1.83–1.97 Å
Al ×1 at 0.2557 0.2721 0.2434; neighbours 6 O at 1.84–2.14 Å
Mo ×1 at 0.0528 0.4799 0.9566; neighbours 4 O at 1.97–2.08 Å, 1 Cl at 2.46 Å
Mo ×1 at 0.0315 0.5211 0.5153; neighbours 4 O at 2.07–2.14 Å, 1 Mo at 2.17 Å
Mo ×1 at 0.8669 0.9547 0.0885; neighbours 3 O at 1.86–2.63 Å, 1 Mo at 2.29 Å, 1 Cl at 2.42 Å
Mo ×1 at 0.7789 0.2384 0.2146; neighbours 4 O at 2.02–2.26 Å, 1 Mo at 2.29 Å, 1 Se at 2.44 Å
Mo ×1 at 0.2064 0.6832 0.7326; neighbours 4 O at 2.03–2.21 Å, 1 Mo at 2.17 Å
Mo ×1 at 0.0018 0.0173 0.5124; neighbours 4 O at 2.06–2.24 Å, 2 Cl at 2.49–2.50 Å
Se ×1 at 0.6038 0.2078 0.9573; neighbours 2 O at 1.69–1.86 Å, 1 Mo at 2.44 Å
Se ×1 at 0.4544 0.7962 0.0106; neighbours 2 O at 1.73–1.81 Å
Se ×1 at 0.5575 0.2734 0.5665; neighbours 3 O at 1.66–1.73 Å
Se ×1 at 0.4461 0.7613 0.4315; neighbours 3 O at 1.66–1.73 Å
Cl ×1 at 0.8717 0.7666 0.2709; neighbours 2 Mo at 2.42–2.50 Å
Cl ×1 at 0.1484 0.2005 0.7776; neighbours 2 Mo at 2.46–2.49 Å
O ×1 at 0.9612 0.6774 0.8681; neighbours 1 Al at 1.89 Å, 3 Mo at 1.97–2.63 Å
O ×1 at 0.5025 0.6287 0.8363; neighbours 1 Se at 1.81 Å, 1 Al at 1.92 Å, 1 Mo at 2.15 Å
O ×1 at 0.5170 0.2364 0.3687; neighbours 1 Se at 1.72 Å, 1 Al at 2.01 Å, 1 Mo at 2.22 Å
O ×1 at 0.7339 0.3692 0.8823; neighbours 1 Se at 1.69 Å, 1 Mo at 2.08 Å
O ×1 at 0.2840 0.5524 0.3836; neighbours 1 Se at 1.71 Å, 1 Mo at 2.07 Å, 1 Al at 2.14 Å
O ×1 at 0.2877 0.9280 0.4451; neighbours 1 Se at 1.66 Å, 1 Mo at 2.06 Å
O ×1 at 0.0390 0.3587 0.1406; neighbours 1 Al at 1.86 Å, 2 Mo at 2.02–2.08 Å
O ×1 at 0.7678 0.9530 0.8826; neighbours 1 Al at 1.83 Å, 1 Mo at 1.91 Å
O ×1 at 0.7130 0.1093 0.5732; neighbours 1 Se at 1.66 Å, 1 Mo at 2.07 Å
O ×1 at 0.1609 0.0308 0.1345; neighbours 1 Al at 1.84 Å, 1 Mo at 1.86 Å
O ×1 at 0.9485 0.7926 0.6156; neighbours 1 Al at 1.91 Å, 3 Mo at 2.13–2.21 Å
O ×1 at 0.0516 0.2456 0.3942; neighbours 1 Al at 1.96 Å, 3 Mo at 2.10–2.26 Å
O ×1 at 0.3139 0.6427 0.0940; neighbours 1 Se at 1.73 Å, 1 Mo at 2.06 Å
O ×1 at 0.7318 0.4778 0.5984; neighbours 1 Se at 1.73 Å, 1 Al at 1.97 Å, 1 Mo at 2.10 Å
O ×1 at 0.4911 0.3242 0.1374; neighbours 1 Se at 1.86 Å, 1 Al at 1.87 Å, 1 Mo at 2.11 Å
O ×1 at 0.4850 0.7743 0.6268; neighbours 1 Se at 1.73 Å, 1 Al at 1.93 Å, 1 Mo at 2.18 Å
Volume 202.7 Å³ per formula unit, formation energy -1907 kJ/mol

### AlMo3Se2ClO8
Space group P1 (No. 1), 30 atoms in the conventional cell
Cell: a = 6.239 Å, b = 7.040 Å, c = 9.741 Å, α = 111.10 °, β = 92.16 °, γ = 90.42 °
Al ×1 at 0.3115 0.9620 0.2402; neighbours 6 O at 1.78–2.01 Å
Al ×1 at 0.6985 0.0207 0.7488; neighbours 6 O at 1.83–2.02 Å
Mo ×1 at 0.0005 0.5036 0.9980; neighbours 4 O at 1.91–2.14 Å, 2 Cl at 2.50–2.54 Å
Mo ×1 at 0.9750 0.0336 0.4881; neighbours 4 O at 2.04–2.17 Å, 2 Mo at 2.20–2.72 Å
Mo ×1 at 0.0463 0.9819 0.9702; neighbours 4 O at 2.05–2.14 Å, 1 Mo at 2.24 Å
Mo ×1 at 0.1925 0.0125 0.7724; neighbours 4 O at 1.86–2.25 Å, 1 Mo at 2.24 Å
Mo ×1 at 0.8029 0.0094 0.2809; neighbours 4 O at 1.93–2.35 Å, 1 Mo at 2.20 Å
Mo ×1 at 0.9839 0.4094 0.4678; neighbours 3 O at 1.96–2.01 Å, 2 Cl at 2.49–2.60 Å, 1 Mo at 2.72 Å
Se ×1 at 0.4546 0.3440 0.1368; neighbours 2 O at 1.73–1.81 Å
Se ×1 at 0.5531 0.6773 0.8726; neighbours 2 O at 1.72–1.80 Å
Se ×1 at 0.4336 0.7035 0.4423; neighbours 3 O at 1.69–1.73 Å
Se ×1 at 0.5271 0.3091 0.5659; neighbours 3 O at 1.70–1.73 Å
Cl ×1 at 0.0924 0.4935 0.7438; neighbours 2 Mo at 2.54–2.60 Å
Cl ×1 at 0.9084 0.4896 0.2418; neighbours 2 Mo at 2.49 Å
O ×1 at 0.0594 0.8209 0.1189; neighbours 1 Al at 1.96 Å, 3 Mo at 2.14–2.35 Å
O ×1 at 0.5574 0.8340 0.1912; neighbours 1 Al at 1.78 Å, 1 Mo at 1.93 Å
O ×1 at 0.4576 0.8539 0.6270; neighbours 1 Se at 1.73 Å, 1 Al at 1.97 Å, 1 Mo at 2.25 Å
O ×1 at 0.2944 0.4630 0.0453; neighbours 1 Se at 1.73 Å, 1 Mo at 1.92 Å
O ×1 at 0.7191 0.1759 0.6246; neighbours 1 Se at 1.73 Å, 1 Al at 1.91 Å, 1 Mo at 2.13 Å
O ×1 at 0.6943 0.4850 0.5410; neighbours 1 Se at 1.70 Å, 1 Mo at 1.97 Å
O ×1 at 0.9401 0.1919 0.8802; neighbours 1 Al at 2.02 Å, 3 Mo at 2.07–2.10 Å
O ×1 at 0.2949 0.1199 0.1166; neighbours 1 Se at 1.81 Å, 1 Al at 1.91 Å, 1 Mo at 2.05 Å
O ×1 at 0.2800 0.5288 0.4768; neighbours 1 Se at 1.69 Å, 1 Mo at 2.01 Å
O ×1 at 0.7475 0.8644 0.8670; neighbours 1 Se at 1.80 Å, 1 Al at 1.88 Å, 1 Mo at 2.10 Å
O ×1 at 0.1074 0.1504 0.3463; neighbours 1 Al at 1.89 Å, 3 Mo at 1.96–2.10 Å
O ×1 at 0.9339 0.8817 0.6299; neighbours 1 Al at 1.95 Å, 2 Mo at 2.05–2.07 Å
O ×1 at 0.7069 0.5386 0.9508; neighbours 1 Se at 1.72 Å, 1 Mo at 1.91 Å
O ×1 at 0.2447 0.8463 0.3900; neighbours 1 Se at 1.73 Å, 1 Al at 1.97 Å, 1 Mo at 2.17 Å
O ×1 at 0.4576 0.1400 0.8419; neighbours 1 Al at 1.83 Å, 1 Mo at 1.86 Å
O ×1 at 0.5245 0.1552 0.3828; neighbours 1 Se at 1.72 Å, 1 Al at 2.01 Å, 1 Mo at 2.12 Å
Volume 199.4 Å³ per formula unit, formation energy -1845 kJ/mol


## Lowest-energy products of mixtures of solids, 0 K

AlCl3 + Pt: no products of lower energy found

UF6 + Zn = UF4 + ZnF2
Formation energies (kJ/mol): UF6 -2234.8; Zn 0.0; UF4 -1920.6; ZnF2 -772.5.
ΔE = 1×(-1920.6) + 1×(-772.5) − 1×(-2234.8) − 1×(0.0) ≈ -458 ± 15 kJ/mol

Er2O3 + Ti: no products of lower energy found

MoF6 + Ir: no products of lower energy found

3 AgBr + In = 3 Ag + InBr3
Formation energies (kJ/mol): AgBr -94; In 0; Ag 0; InBr3 -381.
ΔE = 3×(0) + 1×(-381) − 3×(-94) − 1×(0) = -99 ± 13 kJ/mol

4 PtS + 4 Fe = FePt + FePt3 + 2 FeS2
Formation energies (kJ/mol): PtS -79; Fe 0; FePt -56; FePt3 -97; FeS2 -168.
ΔE = 1×(-56) + 1×(-97) + 2×(-168) − 4×(-79) − 4×(0) = -173 ± 40 kJ/mol